As2O5 with oxides of group 12 (computed, ±0.2 eV)

| element | reaction | reaction energy per formula unit formed (eV) |
| --- | --- | --- |
| Zn | 3 ZnO + As2O5 -> Zn3As2O8 | -1.80 |
| Cd | 3 CdO + As2O5 -> Cd3As2O8 | -2.63 |
| Hg | 3 HgO + As2O5 -> Hg3As2O8 | -1.49 |

Reaction energies between solids at 0 K

MgO + 2 SO3 → MgS2O7   -3.12 ± 0.2 eV
3 Li2O + ZnO → Li6ZnO4   -0.14 ± 0.18 eV

SO3 with oxides of group 13 (±40 kJ/mol)

element  reaction                  reaction energy per formula unit formed (kJ/mol)
Al       Al2O3 + 3 SO3 ⟶ Al2S3O12  -439
Ga       Ga2O3 + 3 SO3 ⟶ Ga2S3O12  -370
In       In2O3 + 3 SO3 ⟶ In2S3O12  -458